# Crystal structures (computed, machine-learned potential, ±5 kJ/mol per atom)

### Y2ZnAl
Space group Fm-3m (No. 225), 16 atoms in the conventional cell
Cell: a = 7.156 Å
Y ×8 at 0.2500 0.7500 0.7500; neighbours 4 Zn at 3.10 Å, 4 Al at 3.10 Å, 6 Y at 3.58 Å
Al ×4 at 0.5000 0.5000 0.5000; neighbours 8 Y at 3.10 Å
Zn ×4 at 0.0000 0.0000 0.0000; neighbours 8 Y at 3.10 Å
Volume 91.6 Å³ per formula unit, formation energy -170 kJ/mol

---

### YZnAl
Space group P6_3mc (No. 186), 6 atoms in the conventional cell
Cell: a = 4.463 Å, c = 7.134 Å
Y ×2 at 0.0000 0.0000 0.0048; neighbours 6 Zn at 2.98–3.30 Å, 6 Al at 3.03–3.24 Å, 8 Y at 3.57–4.46 Å
Al ×2 at 0.6667 0.3333 0.7805; neighbours 3 Zn at 2.62 Å, 6 Y at 3.03–3.24 Å
Zn ×2 at 0.6667 0.3333 0.2147; neighbours 3 Al at 2.62 Å, 6 Y at 2.98–3.30 Å
Volume 61.5 Å³ per formula unit, formation energy -148 kJ/mol

* * *

# Crystal structure

Zr3Al
Space group Pm-3m (No. 221), 4 atoms in the conventional cell
Cell: a = 4.357 Å
Zr ×3 at 0.5000 0.0000 0.0000
Al ×1 at 0.5000 0.5000 0.5000
Volume 82.7 Å³ per formula unit, formation energy −118 kJ/mol